Relaxed crystal structure (calculated, ±5 kJ/mol per atom)

### AgAu3
Space group P6_3/mmc (No. 194), 8 atoms in the conventional cell
Cell: a = 5.703 Å, c = 4.736 Å
Ag ×2 at 0.6667 0.3333 0.2500
Au ×6 at 0.3337 0.1668 0.7500
Volume 66.7 Å³ per formula unit, formation energy −13 kJ/mol